Mixtures of solids and their lowest-energy products at 0 K (computed)

Rh2S3 + Tb2S3: no products of lower energy found
In2S3 + 2 Ac = 2 In + Ac2S3   -842 ± 60 kJ/mol
BaF2 + Nd: no products of lower energy found